# Median bond lengths in relaxed crystals (calculated, from a machine-learned potential)

Sc–Br: neighbours 6; average length, median 2.63 Å; average length, middle 80% 2.62–2.72 Å; crystals 37; example K2TlScBr6. Y–Br: neighbours 6; average length, median 2.76 Å; average length, middle 80% 2.74–2.79 Å; crystals 48; example Ba3Y2Br12. La–Br: neighbours 6; average length, median 2.94 Å; average length, middle 80% 2.89–3.22 Å; crystals 9; example Ni4La8Br7.

# Sc bromides (±3 kJ/mol per atom of the compound)

compound: ScBr2, ScBr3
Br per Sc: 2.00, 3.00
formation energy per Sc (kJ/mol): -481, -711
formation energy per Br (kJ/mol): -240, -237

# Crystal structures of ScBr3O7 (±1.7 kcal/mol)

A) P1, 214.3 Å³ per formula unit, energy above the lowest 7.9 kcal/mol
   Sc: 5 O at 1.93–2.11 Å
   Br: 1 to 2 O at 1.72–1.80 Å
   O: 0 to 1 Br at 1.72–1.80 Å, 0 to 1 Sc at 1.93–2.11 Å, 0 to 1 O at 1.21 Å
B) P-1, 186.6 Å³ per formula unit, energy above the lowest 0.0 kcal/mol
   Sc: 7 O at 2.05–2.26 Å
   Br: 1 to 3 O at 1.62–1.82 Å
   O: 1 Br at 1.62–1.82 Å, 0 to 2 Sc at 2.05–2.26 Å

# Mixtures of solids and their lowest-energy products at 0 K

ScBr3 + Cu: no products of lower energy found
In2Se3 + Fe: no products of lower energy found
MoF6 + 6 Na = Mo + 6 NaF   -438 ± 6 kcal/mol
Ga2Se3 + Pr2Se3: no products of lower energy found
3 SnBr2 + 2 Zr = 3 Sn + 2 ZrBr3   -115 ± 5 kcal/mol
CsCl + NiCl2 = CsNiCl3   -9 ± 0.8 kcal/mol
As2S3 + 3 Cs2S = 2 As + 6 CsS   -42 ± 11 kcal/mol
2 HI + 2 Ag = H2 + 2 AgI   -30 ± 7 kcal/mol

ScBr3 + YbBr3: no products of lower energy found
CuCl2 + TaCl5: no products of lower energy found
Ge3N4 + 4 Dy = 3 Ge + 4 DyN   -1329 ± 90 kJ/mol
9 PtS + 27 P2S5 = 7 PtP2 + 20 P2S7 + 2 PtS2   -390 ± 90 kJ/mol
MoCl6 + 2 KCl = Cl2 + K2MoCl6   -6 ± 20 kJ/mol
Tb2Se3 + 2 Pm = Tb + 2 PmSe + TbSe   -194 ± 30 kJ/mol
MgI2 + Sn: no products of lower energy found
PtSe2 + 2 Be = Pt + 2 BeSe   -293 ± 18 kJ/mol
FeS + Sm2S3: no products of lower energy found
YBr3 + Os: no products of lower energy found

ScBr3 + Ho -> Sc + HoBr3   −75 ± 10 kJ/mol
Tc2O7 + Au2O3: no products of lower energy found
3 SmF3 + Er -> ErF3 + 3 SmF2   −171 ± 20 kJ/mol
Pm2S3 + Rh2S3: no products of lower energy found
3 CuF2 + 2 Sc -> 3 Cu + 2 ScF3   −1685 ± 20 kJ/mol
NaI + IrI3: no products of lower energy found

ScBr3 + La = Sc + LaBr3   -174 ± 10 kJ/mol
HfSe2 + 4 K = Hf + 2 K2Se   -297 ± 30 kJ/mol
Ho2O3 + P2O5 = 2 HoPO4   -534 ± 19 kJ/mol

ScBr3 + HgBr2: no products of lower energy found
HoBr3 + Zn: no products of lower energy found
Rb2Se + 3 NiSe ⟶ Rb2Ni3Se4   -21 ± 6 kcal/mol
3 HgI2 + 2 Er ⟶ 3 Hg + 2 ErI3   -202 ± 5 kcal/mol
CrI3 + DyI3: no products of lower energy found
TiO2 + SiO2: no products of lower energy found
SrSe + Hg: no products of lower energy found
HfI4 + EuI2: no products of lower energy found